## Relaxed crystal structures (calculated, from a machine-learned potential, ±3 kJ/mol per atom)

### NiP2O7
Space group C2/c (No. 15), 80 atoms in the conventional cell
Cell: a = 9.104 Å, b = 7.763 Å, c = 12.645 Å, β = 109.65 °
Ni ×8; neighbours 6 O at 1.85–1.88 Å
P ×8; neighbours 4 O at 1.52–1.59 Å
P ×8; neighbours 4 O at 1.52–1.58 Å
O ×8; neighbours 2 P at 1.58 Å
O ×8; neighbours 1 P at 1.52 Å, 1 Ni at 1.85 Å
O ×8; neighbours 1 P at 1.52 Å, 1 Ni at 1.87 Å
O ×8; neighbours 1 P at 1.52 Å, 1 Ni at 1.88 Å
O ×8; neighbours 1 P at 1.52 Å, 1 Ni at 1.87 Å
O ×8; neighbours 1 P at 1.53 Å, 1 Ni at 1.85 Å
O ×8; neighbours 1 P at 1.53 Å, 1 Ni at 1.85 Å
Volume 105.2 Å³ per formula unit, formation energy -1735 kJ/mol

### Ni3P4O16
Space group P1 (No. 1), 69 atoms in the conventional cell
Cell: a = 7.522 Å, b = 8.756 Å, c = 11.864 Å, α = 86.86 °, β = 88.95 °, γ = 89.31 °
Ni: neighbours 5 to 6 O at 1.78–2.30 Å
P: neighbours 4 O at 1.48–1.62 Å
O: neighbours 1 P at 1.48–1.62 Å, 0 to 2 Ni at 1.78–2.30 Å
Volume 260.0 Å³ per formula unit, formation energy -3413 kJ/mol